Crystal structures (calculated, ±0.05 eV/atom)

### NaMgN
Space group Pnma (No. 62), 12 atoms in the conventional cell
Cell: a = 6.456 Å, b = 3.682 Å, c = 6.187 Å
Na ×4 at 0.5338 0.2500 0.8414
Mg ×4 at 0.6462 0.2500 0.4168
N ×4 at 0.8088 0.2500 0.1078
Volume 36.8 Å³ per formula unit, formation energy −0.367 eV/atom

### Ca16Mn14Al2O43
Space group P1 (No. 1), 150 atoms in the conventional cell
Cell: a = 10.661 Å, b = 10.668 Å, c = 14.909 Å, α = 89.87 °, β = 89.71 °, γ = 88.76 °
Ca: neighbours 6 to 12 O at 2.24–3.15 Å
Mn: neighbours 4 to 6 O at 1.81–2.30 Å
Al: neighbours 5 to 6 O at 1.76–2.02 Å
O: neighbours 0 to 2 Mn at 1.81–2.30 Å, 2 to 4 Ca at 2.24–3.15 Å, 0 to 2 Al at 1.76–2.02 Å
Volume 847.6 Å³ per formula unit, formation energy −2.641 eV/atom

### Mg2Bi
Space group C2/m (No. 12), 12 atoms in the conventional cell
Cell: a = 11.684 Å, b = 3.575 Å, c = 7.909 Å, β = 114.14 °
Mg ×4 at 0.8419 0.0000 0.3645
Mg ×4 at 0.6482 0.5000 0.0275
Bi ×4 at 0.5584 0.0000 0.2866
Volume 75.4 Å³ per formula unit, formation energy −0.108 eV/atom

### Ba2Mn2Bi2O
Space group P6_3/mmc (No. 194), 14 atoms in the conventional cell
Cell: a = 4.785 Å, c = 20.011 Å
Ba ×2 at 0.0000 0.0000 0.7500
Ba ×2 at 0.0000 0.0000 0.5000
Mn ×4 at 0.3333 0.6667 0.8497
Bi ×4 at 0.6667 0.3333 0.8886
O ×2 at 0.6667 0.3333 0.2500
Volume 198.4 Å³ per formula unit, formation energy −1.260 eV/atom